# Crystal structures of Li3Mn2C2P2O14 (computed, machine-learned potential, ±15 kJ/mol)

A) P2_1, 262.5 Å³ per formula unit, relative energy 26.9 kJ/mol; a = 9.639 Å, b = 6.136 Å, c = 9.942 Å, β = 116.8 °
   Li: 4 to 5 O at 1.87–2.27 Å
   Mn: 6 O at 1.87–2.15 Å, 0 to 1 C at 2.37 Å
   P: 4 O at 1.51–1.56 Å
   C: 3 O at 1.21–1.33 Å, 0 to 1 Mn at 2.37 Å
   O: 0 to 1 C at 1.21–1.33 Å, 0 to 1 Mn at 1.87–2.15 Å, 0 to 2 Li at 1.87–2.27 Å, 0 to 1 P at 1.51–1.56 Å

B) P1, 249.6 Å³ per formula unit, relative energy 16.7 kJ/mol; a = 6.078 Å, b = 8.484 Å, c = 9.802 Å, α = 95.1 °, β = 93.8 °, γ = 95.9 °
   Li: 3 to 4 O at 1.83–2.22 Å
   Mn: 6 O at 1.86–2.27 Å, 0 to 1 C at 2.33–2.35 Å
   P: 4 O at 1.51–1.56 Å
   C: 3 O at 1.21–1.35 Å, 0 to 1 Mn at 2.33–2.35 Å
   O: 0 to 1 C at 1.21–1.35 Å, 0 to 2 Li at 1.83–2.22 Å, 0 to 1 Mn at 1.86–2.27 Å, 0 to 1 P at 1.51–1.56 Å

C) P1, 251.6 Å³ per formula unit, relative energy 0.0 kJ/mol; a = 4.956 Å, b = 6.071 Å, c = 8.491 Å, α = 97.3 °, β = 95.0 °, γ = 93.9 °
   Li: 4 O at 1.81–2.07 Å
   Mn: 6 O at 1.87–2.21 Å, 0 to 1 C at 2.34 Å
   P: 4 O at 1.52–1.55 Å
   C: 3 O at 1.22–1.33 Å, 0 to 1 Mn at 2.34 Å
   O: 0 to 1 C at 1.22–1.33 Å, 0 to 1 Mn at 1.87–2.21 Å, 0 to 2 Li at 1.81–2.07 Å, 0 to 1 P at 1.52–1.55 Å

D) P1, 251.3 Å³ per formula unit, relative energy 16.0 kJ/mol; a = 6.076 Å, b = 8.545 Å, c = 9.780 Å, α = 93.8 °, β = 93.7 °, γ = 96.1 °
   Li: 4 O at 1.85–2.40 Å
   Mn: 6 O at 1.87–2.27 Å, 0 to 1 C at 2.33 Å
   P: 4 O at 1.51–1.55 Å
   C: 3 O at 1.21–1.34 Å, 0 to 1 Mn at 2.33 Å
   O: 0 to 1 C at 1.21–1.34 Å, 0 to 2 Li at 1.85–2.40 Å, 0 to 1 Mn at 1.87–2.27 Å, 0 to 1 P at 1.51–1.55 Å